Relaxed crystal structure (calculated, from a machine-learned potential, ±5 kJ/mol per atom)

### Hf2OsZn
Space group Fm-3m (No. 225), 16 atoms in the conventional cell
Cell: a = 6.535 Å
Hf ×8 at 0.2500 0.2500 0.2500; neighbours 4 Os at 2.83 Å, 4 Zn at 2.83 Å, 6 Hf at 3.27 Å
Zn ×4 at 0.0000 0.5000 0.5000; neighbours 8 Hf at 2.83 Å, 6 Os at 3.27 Å
Os ×4 at 0.0000 0.5000 0.0000; neighbours 8 Hf at 2.83 Å, 6 Zn at 3.27 Å
Volume 69.8 Å³ per formula unit, formation energy -158 kJ/mol

Relaxed crystal structures

### HfZrOs2
Space group Fm-3m (No. 225), 16 atoms in the conventional cell
Cell: a = 6.489 Å
Hf ×4 at 0.0000 0.5000 0.0000; neighbours 8 Os at 2.81 Å, 6 Zr at 3.24 Å
Zr ×4 at 0.5000 0.5000 0.0000; neighbours 8 Os at 2.81 Å, 6 Hf at 3.24 Å
Os ×8 at 0.2500 0.7500 0.7500; neighbours 4 Zr at 2.81 Å, 4 Hf at 2.81 Å, 6 Os at 3.24 Å
Volume 68.3 Å³ per formula unit, formation energy −250 kJ/mol

### HfP2
Space group Pnma (No. 62), 12 atoms in the conventional cell
Cell: a = 6.448 Å, b = 3.491 Å, c = 8.628 Å
Hf ×4 at 0.7787 0.2500 0.8364; neighbours 9 P at 2.66–2.78 Å, 4 Hf at 3.49–3.55 Å
P ×4 at 0.3905 0.2500 0.9606; neighbours 2 P at 2.35 Å, 4 Hf at 2.66–2.72 Å
P ×4 at 0.4073 0.2500 0.3564; neighbours 5 Hf at 2.68–2.78 Å
Volume 48.6 Å³ per formula unit, formation energy −302 kJ/mol

### Hf3P
Space group P4_2/n (No. 86), 32 atoms in the conventional cell, origin choice 2
Cell: a = 10.652 Å, c = 5.278 Å
Hf ×8 at 0.3578 0.8344 0.2809; neighbours 2 P at 2.69–2.75 Å, 13 Hf at 2.92–4.05 Å
Hf ×8 at 0.7225 0.8881 0.4717; neighbours 4 P at 2.70–2.77 Å, 12 Hf at 3.00–4.05 Å
Hf ×8 at 0.4660 0.9305 0.7611; neighbours 3 P at 2.66–2.82 Å, 11 Hf at 2.97–3.95 Å
P ×8 at 0.7091 0.9551 0.9648; neighbours 9 Hf at 2.66–2.82 Å
Volume 74.9 Å³ per formula unit, formation energy −342 kJ/mol

### Hf3P2
Space group Pnma (No. 62), 20 atoms in the conventional cell
Cell: a = 10.116 Å, b = 3.562 Å, c = 9.836 Å
Hf ×4 at 0.7166 0.7500 0.7966; neighbours 5 P at 2.60–3.06 Å, 10 Hf at 3.05–3.67 Å
Hf ×4 at 0.3763 0.7500 0.4357; neighbours 5 P at 2.59–2.65 Å, 9 Hf at 3.05–3.56 Å
Hf ×4 at 0.0464 0.7500 0.3740; neighbours 5 P at 2.62–2.72 Å, 11 Hf at 3.19–3.67 Å
P ×4 at 0.4730 0.7500 0.6795; neighbours 7 Hf at 2.59–2.72 Å
P ×4 at 0.3066 0.7500 0.0009; neighbours 8 Hf at 2.63–3.06 Å
Volume 88.6 Å³ per formula unit, formation energy −621 kJ/mol

### Hf7P4
Space group C2/m (No. 12), 44 atoms in the conventional cell
Cell: a = 15.665 Å, b = 3.520 Å, c = 14.542 Å, β = 104.45 °
Hf ×4 at 0.8389 0.5000 0.5293; neighbours 5 P at 2.66–3.08 Å, 11 Hf at 3.19–3.68 Å
Hf ×4 at 0.5038 0.5000 0.1693; neighbours 5 P at 2.59–2.66 Å, 10 Hf at 3.01–3.65 Å
Hf ×4 at 0.6757 0.5000 0.0399; neighbours 5 P at 2.68–3.05 Å, 12 Hf at 3.09–3.66 Å
Hf ×4 at 0.7947 0.0000 0.7025; neighbours 5 P at 2.55–2.70 Å, 10 Hf at 3.02–3.66 Å
Hf ×4 at 0.8025 0.0000 0.1882; neighbours 4 P at 2.60–2.84 Å, 10 Hf at 3.02–3.52 Å
Hf ×4 at 0.5691 0.0000 0.6703; neighbours 5 P at 2.67–3.21 Å, 11 Hf at 3.01–3.68 Å
Hf ×2 at 0.0000 0.5000 0.0000; neighbours 4 P at 2.68–2.72 Å, 10 Hf at 3.01–3.52 Å
Hf ×2 at 0.5000 0.5000 0.5000; neighbours 4 P at 2.57–2.83 Å, 10 Hf at 3.01–3.52 Å
P ×4 at 0.9369 0.0000 0.6474; neighbours 7 Hf at 2.55–2.67 Å
P ×4 at 0.6293 0.0000 0.1608; neighbours 8 Hf at 2.64–2.71 Å
P ×4 at 0.6236 0.0000 0.8980; neighbours 9 Hf at 2.60–3.21 Å
P ×4 at 0.8237 0.0000 0.3880; neighbours 9 Hf at 2.66–3.08 Å
Volume 194.1 Å³ per formula unit, formation energy −1265 kJ/mol

### HfP3
Space group P-1 (No. 2), 8 atoms in the conventional cell
Cell: a = 5.088 Å, b = 5.146 Å, c = 5.541 Å, α = 92.54 °, β = 98.48 °, γ = 105.12 °
Hf ×2 at 0.6036 0.7637 0.7748; neighbours 8 P at 2.65–2.83 Å, 4 Hf at 3.82–4.16 Å
P ×2 at 0.9606 0.4084 0.3103; neighbours 2 P at 2.17–2.20 Å, 2 Hf at 2.69–2.74 Å
P ×2 at 0.5601 0.7825 0.2618; neighbours 1 P at 2.18 Å, 4 Hf at 2.68–2.83 Å
P ×2 at 0.9699 0.8023 0.1793; neighbours 2 P at 2.17 Å, 2 Hf at 2.65 Å
Volume 69.0 Å³ per formula unit, formation energy −273 kJ/mol

### Hf5Pd9P7
Space group Amm2 (No. 38), 42 atoms in the conventional cell
Cell: a = 3.748 Å, b = 26.238 Å, c = 6.490 Å
Hf ×4 at 0.0000 0.2712 0.8064; neighbours 5 P at 2.59–2.75 Å, 8 Pd at 2.93–3.13 Å, 4 Hf at 3.43–3.75 Å
Hf ×2 at 0.5000 0.5000 0.0280; neighbours 5 P at 2.57–2.67 Å, 8 Pd at 2.97–3.82 Å, 4 Hf at 3.39–3.75 Å
Hf ×4 at 0.5000 0.0881 0.9097; neighbours 5 P at 2.69–2.72 Å, 9 Pd at 2.87–3.83 Å, 3 Hf at 3.39–3.75 Å
P ×4 at 0.0000 0.1435 0.1054; neighbours 6 Pd at 2.43–2.70 Å, 3 Hf at 2.59–2.69 Å
P ×4 at 0.0000 0.0682 0.6237; neighbours 3 Pd at 2.38–2.45 Å, 4 Hf at 2.67–2.69 Å
P ×4 at 0.5000 0.2155 0.5942; neighbours 5 Pd at 2.43–2.53 Å, 4 Hf at 2.67–2.75 Å
P ×2 at 0.5000 0.5000 0.6315; neighbours 6 Pd at 2.48–2.57 Å, 3 Hf at 2.57–2.72 Å
Pd ×4 at 0.0000 0.0590 0.2590; neighbours 4 P at 2.38–2.57 Å, 4 Pd at 2.89–3.10 Å, 4 Hf at 2.99–3.04 Å
Pd ×4 at 0.0000 0.1578 0.6940; neighbours 4 P at 2.39–2.70 Å, 4 Pd at 2.81–2.91 Å, 4 Hf at 2.97–3.13 Å
Pd ×4 at 0.5000 0.3035 0.4757; neighbours 4 P at 2.43–2.53 Å, 3 Pd at 2.81–2.90 Å, 5 Hf at 2.87–2.97 Å
Pd ×2 at 0.0000 0.0000 0.8823; neighbours 4 P at 2.45–2.48 Å, 2 Pd at 2.89 Å, 6 Hf at 2.97–2.98 Å
Pd ×4 at 0.5000 0.3605 0.8582; neighbours 3 P at 2.49–2.51 Å, 5 Pd at 2.90–2.91 Å, 5 Hf at 3.02–3.83 Å
Volume 319.1 Å³ per formula unit, formation energy −1972 kJ/mol

### Hf3Pd4P3
Space group Pnma (No. 62), 40 atoms in the conventional cell
Cell: a = 16.290 Å, b = 3.769 Å, c = 9.918 Å
Hf ×4 at 0.0613 0.7500 0.9110; neighbours 5 P at 2.68–2.69 Å, 6 Pd at 2.96–3.11 Å, 6 Hf at 3.26–3.77 Å
Hf ×4 at 0.9520 0.7500 0.6178; neighbours 5 P at 2.64–2.77 Å, 6 Pd at 2.89–3.02 Å, 6 Hf at 3.38–3.77 Å
Hf ×4 at 0.7609 0.7500 0.4774; neighbours 4 P at 2.67–2.78 Å, 9 Pd at 2.85–3.16 Å, 4 Hf at 3.41–3.77 Å
P ×4 at 0.8224 0.7500 0.1107; neighbours 5 Pd at 2.39–2.59 Å, 4 Hf at 2.67 Å
P ×4 at 0.6141 0.7500 0.9656; neighbours 4 Pd at 2.45–2.47 Å, 5 Hf at 2.64–2.78 Å
P ×4 at 0.5430 0.7500 0.3210; neighbours 4 Pd at 2.43–2.52 Å, 5 Hf at 2.68–2.76 Å
Pd ×4 at 0.1758 0.7500 0.3095; neighbours 3 P at 2.45–2.52 Å, 4 Pd at 2.79 Å, 5 Hf at 2.90–3.16 Å
Pd ×4 at 0.2066 0.7500 0.7320; neighbours 3 P at 2.47–2.49 Å, 5 Pd at 2.80–2.91 Å, 4 Hf at 2.85–3.01 Å
Pd ×4 at 0.3712 0.7500 0.6170; neighbours 3 P at 2.39–2.43 Å, 3 Pd at 2.79–2.91 Å, 6 Hf at 2.94–3.11 Å
Pd ×4 at 0.4194 0.7500 0.1824; neighbours 4 P at 2.44–2.59 Å, 2 Pd at 2.83 Å, 6 Hf at 2.89–3.03 Å
Volume 152.3 Å³ per formula unit, formation energy −1040 kJ/mol